## Lowest-energy products of mixtures of solids, 0 K (calculated)

SrS + MoS2: no products of lower energy found

NdN + U: no products of lower energy found

Pm2Se3 + ThSe2: no products of lower energy found

TbBr3 + Pb: no products of lower energy found

10 CrTe3 + 7 Ga2Te3 -> 2 Cr5Te8 + 7 Ga2Te5
Formation energies (kJ/mol): CrTe3 -88.94; Ga2Te3 -197.24; Cr5Te8 -439.87; Ga2Te5 -204.97.
ΔE = 2×(-439.87) + 7×(-204.97) − 10×(-88.94) − 7×(-197.24) ≈ -44 ± 120 kJ/mol

3 ThCl4 + 4 Tb -> 3 Th + 4 TbCl3
Formation energies (kJ/mol): ThCl4 -1201.4; Tb 0.0; Th 0.0; TbCl3 -1012.5.
ΔE = 3×(0.0) + 4×(-1012.5) − 3×(-1201.4) − 4×(0.0) ≈ -446 ± 40 kJ/mol

VCl5 + 3 TlCl -> Tl2Cl3 + TlCl2 + VCl3
Formation energies (kJ/mol): VCl5 -599.3; TlCl -202.5; Tl2Cl3 -486.5; TlCl2 -270.6; VCl3 -590.4.
ΔE = 1×(-486.5) + 1×(-270.6) + 1×(-590.4) − 1×(-599.3) − 3×(-202.5) ≈ -141 ± 8 kJ/mol

24 CrO3 + 8 Rb2O -> 3 O2 + 6 Rb2Cr2O7 + 4 RbCr3O8
Formation energies (kJ/mol): CrO3 -586.60; Rb2O -323.97; O2 0.00; Rb2Cr2O7 -2060.02; RbCr3O8 -2229.66.
ΔE = 3×(0.00) + 6×(-2060.02) + 4×(-2229.66) − 24×(-586.60) − 8×(-323.97) ≈ -4609 ± 80 kJ/mol

* * *

SrS + Tm: no products of lower energy found

YI3 + FeI2: no products of lower energy found

WBr4 + ZnBr2: no products of lower energy found

HF + CoF3: no products of lower energy found

MnI2 + GeI4: no products of lower energy found

PdCl2 + Mg → Pd + MgCl2
Formation energies (eV): PdCl2 -1.87; Mg 0.00; Pd 0.00; MgCl2 -6.67.
ΔE = 1×(0.00) + 1×(-6.67) − 1×(-1.87) − 1×(0.00) = -4.80 ± 0.08 eV

* * *

## Polymorphs of SrMgSi (±7 meV/atom)

1) Pnma, 74.9 Å³ per formula unit, relative energy 0 meV/atom
   Sr: 5 Si at 3.22–3.30 Å, 6 Mg at 3.35–3.64 Å, 6 Sr at 3.87–4.58 Å
   Mg: 4 Si at 2.78–2.95 Å, 6 Sr at 3.35–3.64 Å, 2 Mg at 3.39 Å
   Si: 4 Mg at 2.78–2.95 Å, 5 Sr at 3.22–3.30 Å
2) P-6m2, 82.0 Å³ per formula unit, relative energy 156 meV/atom
   Sr: 6 Mg at 3.49 Å, 6 Si at 3.49 Å, 8 Sr at 4.53–4.61 Å
   Mg: 3 Si at 2.62 Å, 6 Sr at 3.49 Å
   Si: 3 Mg at 2.62 Å, 6 Sr at 3.49 Å

* * *

## Polymorphs of Sr3SiO5 (±6 kJ/mol)

1) I4/mcm, 125.5 Å³ per formula unit, energy above the lowest 3.9 kJ/mol; a = 6.832 Å, c = 10.760 Å
   Sr (0.000, 0.000, 0.250): 10 O at 2.69–2.84 Å
   Sr (0.319, 0.819, 0.500): 8 O at 2.47–2.76 Å
   Si (0.000, 0.500, 0.250): 4 O at 1.63 Å
   O (0.000, 0.000, 0.000): 6 Sr at 2.51–2.69 Å
   O (0.867, 0.633, 0.158): 1 Si at 1.63 Å, 5 Sr at 2.47–2.84 Å

2) P4/ncc, 128.5 Å³ per formula unit, energy above the lowest 0.0 kJ/mol; a = 6.919 Å, c = 10.736 Å; origin choice 2
   Sr (0.750, 0.750, 0.491): 10 O at 2.47–3.17 Å
   Sr (0.438, 0.938, 0.250): 8 O at 2.48–3.00 Å
   Si (0.750, 0.250, 0.500): 4 O at 1.63 Å
   O (0.750, 0.750, 0.721): 6 Sr at 2.47–2.90 Å
   O (0.151, 0.909, 0.092): 1 Si at 1.63 Å, 5 Sr at 2.48–3.17 Å

* * *

## Polymorphs of Sr2Si (±7 meV/atom)

a) Pnma, 98.1 Å³ per formula unit, energy above the lowest 0 meV/atom; a = 8.071 Å, b = 5.106 Å, c = 9.519 Å
   Sr (0.981, 0.250, 0.825): 5 Si at 3.25–3.79 Å, 10 Sr at 3.74–4.28 Å
   Sr (0.652, 0.750, 0.922): 4 Si at 3.15–3.22 Å, 8 Sr at 3.74–3.98 Å
   Si (0.254, 0.750, 0.897): 9 Sr at 3.15–3.79 Å

b) P6_3/mmc, 93.3 Å³ per formula unit, energy above the lowest 79 meV/atom; a = 5.372 Å, c = 7.465 Å
   Sr (0.667, 0.333, 0.250): 5 Si at 3.10–3.73 Å, 12 Sr at 3.62–4.85 Å
   Sr (0.000, 0.000, 0.000): 6 Si at 3.62 Å, 8 Sr at 3.62–3.73 Å
   Si (0.333, 0.667, 0.250): 11 Sr at 3.10–3.73 Å

* * *

## Polymorphs of SrSi (±1.3 kJ/mol)

A) Cmcm, 54.2 Å³ per formula unit, energy above the lowest 0.0 kJ/mol
   Sr: 7 Si at 3.24–3.32 Å, 10 Sr at 3.72–4.79 Å
   Si: 2 Si at 2.49 Å, 7 Sr at 3.24–3.32 Å

B) Pm-3m, 53.9 Å³ per formula unit, energy above the lowest 73.6 kJ/mol
   Sr: 8 Si at 3.27 Å, 6 Sr at 3.78 Å
   Si: 8 Sr at 3.27 Å

C) Pnma, 54.0 Å³ per formula unit, energy above the lowest 1.9 kJ/mol
   Sr: 7 Si at 3.23–3.39 Å, 10 Sr at 3.85–4.74 Å
   Si: 2 Si at 2.48 Å, 7 Sr at 3.23–3.39 Å

D) Immm, 54.8 Å³ per formula unit, energy above the lowest 11.0 kJ/mol
   Sr: 7 Si at 3.22–3.30 Å, 10 Sr at 3.74–4.78 Å
   Sr: 8 Si at 3.21–3.35 Å, 9 Sr at 3.57–4.78 Å
   Sr: 12 Si at 3.34–3.50 Å, 8 Sr at 3.76–4.78 Å
   Sr: 5 Si at 3.36–3.39 Å, 12 Sr at 3.86–4.78 Å
   Sr: 4 Si at 3.26 Å, 10 Sr at 3.57–4.78 Å
   Si: 1 Si at 2.39 Å, 8 Sr at 3.26–3.39 Å
   Si: 3 Si at 2.39–2.43 Å, 6 Sr at 3.21–3.34 Å
   Si: 2 Si at 2.40 Å, 7 Sr at 3.30–3.50 Å

* * *

## Polymorphs of SrCa7Mn5Ti3O21 (±7 meV/atom)

a) P1, 457.2 Å³ per formula unit, energy above the lowest 2 meV/atom
   Sr: 7 to 10 O at 2.38–3.30 Å
   Ca: 7 to 10 O at 2.23–3.14 Å
   Ti: 4 to 6 O at 1.74–2.37 Å
   Mn: 4 to 6 O at 1.83–2.54 Å
   O: 0 to 2 Mn at 1.83–2.54 Å, 0 to 4 Ca at 2.23–3.14 Å, 0 to 2 Sr at 2.38–3.30 Å, 0 to 2 Ti at 1.74–2.37 Å

b) P1, 462.1 Å³ per formula unit, energy above the lowest 0 meV/atom
   Sr: 8 O at 2.46–2.90 Å
   Ca: 7 to 9 O at 2.24–3.12 Å
   Ti: 5 O at 1.77–2.06 Å
   Mn: 5 to 6 O at 1.87–2.46 Å
   O: 0 to 2 Ti at 1.77–2.06 Å, 1 to 4 Ca at 2.24–3.12 Å, 0 to 2 Mn at 1.87–2.46 Å, 0 to 1 Sr at 2.46–2.90 Å

* * *

## Crystal structure (±0.05 eV/atom)

SrMg6Ti
Space group P4/mmm (No. 123), 8 atoms in the conventional cell
Cell: a = 6.781 Å, c = 4.324 Å
Sr ×1 at 0.5000 0.5000 0.5000; neighbours 12 Mg at 3.39–3.42 Å, 2 Sr at 4.32 Å
Mg ×2 at 0.0000 0.5000 0.5000; neighbours 8 Mg at 3.24 Å, 2 Sr at 3.39 Å, 2 Ti at 3.39 Å
Mg ×4 at 0.7767 0.2233 0.0000; neighbours 6 Mg at 3.03–3.24 Å, 2 Ti at 3.04 Å, 2 Sr at 3.42 Å
Ti ×1 at 0.0000 0.0000 0.5000; neighbours 12 Mg at 3.04–3.39 Å
Volume 198.8 Å³ per formula unit, formation energy 0.117 eV/atom
Same arrangement of atoms: SrMg6W, KMg6Mo

* * *

## Polymorphs of SrCa7Mn5Ti3O22 (±7 meV/atom)

1) P1, 449.7 Å³ per formula unit, relative energy 0 meV/atom; a = 10.761 Å, b = 10.830 Å, c = 15.438 Å, α = 90.0 °, β = 89.6 °, γ = 89.1 °
   Sr: 7 to 10 O at 2.36–3.38 Å
   Ca: 7 to 12 O at 2.20–3.14 Å
   Ti: 4 to 6 O at 1.75–2.81 Å
   Mn: 4 to 6 O at 1.78–2.46 Å
   O: 0 to 2 Ti at 1.75–2.81 Å, 0 to 4 Ca at 2.20–3.14 Å, 0 to 2 Mn at 1.78–2.46 Å, 0 to 2 Sr at 2.36–3.38 Å
2) P1, 443.2 Å³ per formula unit, relative energy 7 meV/atom; a = 7.595 Å, b = 7.617 Å, c = 7.661 Å, α = 89.2 °, β = 90.0 °, γ = 89.6 °
   Sr: 10 O at 2.42–3.25 Å
   Ca: 8 to 10 O at 2.23–3.13 Å
   Ti: 5 to 6 O at 1.80–2.13 Å
   Mn: 5 to 6 O at 1.86–2.26 Å
   O: 0 to 2 Ti at 1.80–2.13 Å, 1 to 4 Ca at 2.23–3.13 Å, 0 to 2 Mn at 1.86–2.26 Å, 0 to 1 Sr at 2.42–3.25 Å

* * *

## Polymorphs of Sr2MgTi2O6 (±7 kJ/mol)

a) P1, 153.4 Å³ per formula unit, energy above the lowest 0.0 kJ/mol
   Sr: 7 O at 2.46–3.28 Å
   Mg: 4 O at 1.92–1.98 Å
   Ti: 4 to 5 O at 1.86–2.13 Å
   O: 1 to 2 Ti at 1.86–2.13 Å, 0 to 1 Mg at 1.92–1.98 Å, 2 to 3 Sr at 2.46–3.28 Å

b) P1, 152.4 Å³ per formula unit, energy above the lowest 30.4 kJ/mol
   Sr: 6 to 7 O at 2.41–2.90 Å
   Mg: 5 O at 1.96–2.16 Å
   Ti: 5 O at 1.81–2.16 Å
   O: 1 to 2 Ti at 1.81–2.16 Å, 0 to 1 Mg at 1.96–2.16 Å, 2 to 3 Sr at 2.41–2.90 Å